Relaxed crystal structures (computed, ±0.03 eV/atom)

### Na2WO6
Space group Pbca (No. 61), 72 atoms in the conventional cell
Cell: a = 8.892 Å, b = 11.333 Å, c = 10.350 Å
Na ×8 at 0.1987 0.6277 0.8629; neighbours 5 O at 2.24–2.64 Å
Na ×8 at 0.6484 0.3292 0.4415; neighbours 5 O at 2.28–2.61 Å
W ×8 at 0.1069 0.6187 0.2196; neighbours 5 O at 1.76–2.04 Å
O ×8 at 0.0214 0.7237 0.3242; neighbours 1 W at 1.78 Å, 2 Na at 2.28–2.34 Å
O ×8 at 0.1738 0.6835 0.0757; neighbours 1 W at 1.76 Å, 2 Na at 2.29 Å
O ×8 at 0.1445 0.4636 0.2265; neighbours 1 W at 1.79 Å, 2 Na at 2.24–2.31 Å
O ×8 at 0.0628 0.5008 0.5221; neighbours 1 O at 1.21 Å
O ×8 at 0.2811 0.6493 0.3427; neighbours 1 O at 1.47 Å, 1 W at 2.04 Å, 2 Na at 2.33–2.64 Å
O ×8 at 0.9037 0.5629 0.1595; neighbours 1 O at 1.47 Å, 1 W at 2.01 Å, 2 Na at 2.36–2.61 Å
Volume 130.4 Å³ per formula unit, formation energy -1.621 eV/atom

### Ni3Mn2VP6O24
Space group P1 (No. 1), 36 atoms in the conventional cell
Cell: a = 8.203 Å, b = 8.227 Å, c = 8.392 Å, α = 118.05 °, β = 91.80 °, γ = 118.65 °
Mn ×1 at 0.0008 0.0020 0.0066; neighbours 6 O at 2.11–2.31 Å
Mn ×1 at 0.4971 0.0008 0.4976; neighbours 6 O at 1.92–2.24 Å
V ×1 at 0.1446 0.7063 0.8510; neighbours 6 O at 1.74–2.00 Å
Ni ×1 at 0.6386 0.7129 0.3550; neighbours 6 O at 1.94–2.18 Å
Ni ×1 at 0.8605 0.2912 0.1456; neighbours 6 O at 1.83–2.13 Å
Ni ×1 at 0.3582 0.2850 0.6487; neighbours 6 O at 1.87–2.17 Å
P ×1 at 0.5448 0.7879 0.7443; neighbours 4 O at 1.49–1.58 Å
P ×1 at 0.2490 0.4926 0.0453; neighbours 4 O at 1.49–1.57 Å
P ×1 at 0.9534 0.2142 0.4627; neighbours 4 O at 1.50–1.56 Å
P ×1 at 0.0470 0.7960 0.5416; neighbours 4 O at 1.48–1.59 Å
P ×1 at 0.7493 0.5078 0.9625; neighbours 4 O at 1.48–1.57 Å
P ×1 at 0.4637 0.2006 0.2448; neighbours 4 O at 1.49–1.58 Å
O ×1 at 0.3047 0.3644 0.8914; neighbours 1 P at 1.49 Å, 1 Ni at 1.96 Å
O ×1 at 0.1156 0.1870 0.4994; neighbours 1 P at 1.50 Å, 1 Ni at 1.88 Å
O ×1 at 0.5031 0.5642 0.6766; neighbours 1 P at 1.49 Å, 1 Ni at 1.90 Å
O ×1 at 0.7442 0.9689 0.8969; neighbours 1 P at 1.51 Å, 1 Mn at 2.11 Å, 1 Ni at 2.13 Å
O ×1 at 0.3784 0.8003 0.8292; neighbours 1 P at 1.58 Å, 1 V at 1.74 Å
O ×1 at 0.5205 0.8240 0.5828; neighbours 1 P at 1.54 Å, 1 Mn at 1.98 Å, 1 Ni at 2.18 Å
O ×1 at 0.0889 0.3276 0.0811; neighbours 1 P at 1.54 Å, 1 Ni at 1.89 Å, 1 Mn at 2.15 Å
O ×1 at 0.4102 0.6996 0.2312; neighbours 1 P at 1.51 Å, 1 Ni at 2.04 Å, 1 Mn at 2.15 Å
O ×1 at 0.0116 0.5795 0.3909; neighbours 1 P at 1.49 Å, 1 Ni at 1.96 Å
O ×1 at 0.7558 0.0599 0.4712; neighbours 1 P at 1.54 Å, 1 Mn at 1.98 Å, 1 Ni at 2.17 Å
O ×1 at 0.0926 0.8452 0.7490; neighbours 1 P at 1.58 Å, 1 V at 1.89 Å, 1 Mn at 2.31 Å
O ×1 at 0.8200 0.3830 0.9953; neighbours 1 P at 1.51 Å, 1 Ni at 1.84 Å
O ×1 at 0.1605 0.5866 0.9711; neighbours 1 P at 1.57 Å, 1 V at 1.75 Å
O ×1 at 0.9255 0.1714 0.2618; neighbours 1 P at 1.54 Å, 1 Ni at 1.89 Å, 1 Mn at 2.24 Å
O ×1 at 0.2522 0.9751 0.5496; neighbours 1 P at 1.59 Å, 1 Ni at 1.95 Å, 1 Mn at 2.00 Å
O ×1 at 0.0123 0.4525 0.6191; neighbours 1 P at 1.56 Å, 1 V at 1.79 Å
O ×1 at 0.5758 0.3144 0.7684; neighbours 1 P at 1.57 Å, 1 Ni at 1.87 Å, 1 Mn at 2.24 Å
O ×1 at 0.9054 0.6654 0.9121; neighbours 1 P at 1.57 Å, 1 V at 1.95 Å, 1 Mn at 2.17 Å
O ×1 at 0.4726 0.1744 0.4186; neighbours 1 P at 1.58 Å, 1 Mn at 1.92 Å, 1 Ni at 2.17 Å
O ×1 at 0.6131 0.1660 0.1608; neighbours 1 P at 1.51 Å, 1 Ni at 1.83 Å
O ×1 at 0.2540 0.0010 0.0938; neighbours 1 P at 1.57 Å, 1 V at 2.00 Å, 1 Mn at 2.19 Å
O ×1 at 0.4798 0.4089 0.2994; neighbours 1 P at 1.49 Å, 1 Ni at 1.98 Å
O ×1 at 0.8899 0.8344 0.5245; neighbours 1 P at 1.48 Å, 1 Ni at 1.94 Å
O ×1 at 0.7062 0.6490 0.1197; neighbours 1 P at 1.48 Å, 1 Ni at 1.96 Å
Volume 413.8 Å³ per formula unit, formation energy -2.090 eV/atom

* * *

Relaxed crystal structures (±0.05 eV/atom)

### Li9Mn7O16
Space group P-1 (No. 2), 32 atoms in the conventional cell
Cell: a = 5.879 Å, b = 7.504 Å, c = 7.617 Å, α = 64.21 °, β = 70.65 °, γ = 71.03 °
Li ×1 at 0.0000 0.5000 0.0000; neighbours 6 O at 2.08–2.40 Å
Li ×2 at 0.8670 0.1335 0.1231; neighbours 6 O at 2.05–2.17 Å
Li ×2 at 0.2491 0.2507 0.7513; neighbours 6 O at 2.01–2.15 Å
Li ×1 at 0.5000 0.0000 0.5000; neighbours 6 O at 1.96–2.37 Å
Li ×2 at 0.3819 0.6250 0.6353; neighbours 6 O at 2.02–2.20 Å
Li ×1 at 0.5000 0.5000 0.0000; neighbours 6 O at 2.02–2.22 Å
Mn ×2 at 0.6170 0.8746 0.8739; neighbours 6 O at 1.86–2.24 Å
Mn ×2 at 0.1313 0.3770 0.3683; neighbours 6 O at 1.90–2.27 Å, 1 Mn at 2.79 Å
Mn ×2 at 0.2582 0.7472 0.2461; neighbours 6 O at 1.89–2.01 Å, 1 Mn at 2.79 Å
Mn ×1 at 0.0000 0.0000 0.5000; neighbours 6 O at 1.94–2.20 Å
O ×2 at 0.5855 0.6498 0.1269; neighbours 2 Mn at 1.89–1.93 Å, 4 Li at 2.01–2.40 Å
O ×2 at 0.4948 0.2362 0.2492; neighbours 2 Mn at 1.86–2.14 Å, 4 Li at 1.96–2.11 Å
O ×2 at 0.8777 0.3754 0.8574; neighbours 2 Mn at 1.90 Å, 4 Li at 2.05–2.22 Å
O ×2 at 0.7539 0.0059 0.9764; neighbours 3 Mn at 1.89–2.20 Å, 3 Li at 2.11–2.17 Å
O ×2 at 0.0844 0.1426 0.6212; neighbours 3 Mn at 1.94–2.01 Å, 3 Li at 2.10–2.37 Å
O ×2 at 0.0023 0.7513 0.7341; neighbours 3 Mn at 1.92–2.24 Å, 3 Li at 2.08–2.14 Å
O ×2 at 0.3741 0.8753 0.3591; neighbours 3 Mn at 1.91–2.20 Å, 3 Li at 2.10–2.15 Å
O ×2 at 0.2545 0.5048 0.4756; neighbours 3 Mn at 1.90–2.27 Å, 3 Li at 2.10–2.20 Å
Volume 278.9 Å³ per formula unit, formation energy -2.179 eV/atom

---

### MgCo3O7
Space group P2_1/c (No. 14), 88 atoms in the conventional cell
Cell: a = 6.444 Å, b = 13.040 Å, c = 11.104 Å, β = 103.47 °
Mg ×4 at 0.4053 0.5033 0.2525; neighbours 6 O at 2.09–2.27 Å
Mg ×4 at 0.2062 0.8707 0.0748; neighbours 6 O at 1.99–2.26 Å
Co ×4 at 0.6768 0.8833 0.0191; neighbours 4 O at 1.72–1.85 Å
Co ×4 at 0.1007 0.0067 0.3299; neighbours 5 O at 1.70–1.89 Å
Co ×4 at 0.0184 0.7006 0.1977; neighbours 5 O at 1.74–2.02 Å
Co ×4 at 0.5940 0.1479 0.5164; neighbours 4 O at 1.72–1.80 Å
Co ×4 at 0.9075 0.6904 0.9315; neighbours 6 O at 1.81–1.96 Å
Co ×4 at 0.5364 0.7617 0.7560; neighbours 6 O at 1.79–2.01 Å
O ×4 at 0.7680 0.0077 0.0286; neighbours 1 Co at 1.72 Å, 1 Mg at 1.99 Å
O ×4 at 0.5353 0.8595 0.1439; neighbours 2 Co at 1.85–2.01 Å, 2 Mg at 2.09–2.19 Å
O ×4 at 0.5185 0.8699 0.8639; neighbours 2 Co at 1.80–1.87 Å, 1 Mg at 2.09 Å
O ×4 at 0.8110 0.2695 0.0470; neighbours 2 Co at 1.73–1.85 Å, 1 Mg at 2.26 Å
O ×4 at 0.4933 0.3667 0.8569; neighbours 2 Co at 1.75–1.84 Å, 1 Mg at 2.27 Å
O ×4 at 0.3973 0.3262 0.1037; neighbours 3 Co at 1.80–1.92 Å
O ×4 at 0.1097 0.4202 0.1709; neighbours 2 Co at 1.76–1.82 Å, 1 Mg at 2.20 Å
O ×4 at 0.7541 0.4711 0.2730; neighbours 1 Co at 1.70 Å, 2 Mg at 2.11–2.25 Å
O ×4 at 0.7127 0.4712 0.0319; neighbours 2 Co at 1.72–1.78 Å
O ×4 at 0.1140 0.9167 0.7767; neighbours 2 Co at 1.80–1.88 Å, 1 Mg at 2.22 Å
O ×4 at 0.8305 0.7736 0.7928; neighbours 3 Co at 1.81–1.85 Å
O ×4 at 0.9129 0.7020 0.5548; neighbours 3 Co at 1.85–2.02 Å, 1 Mg at 2.08 Å
O ×4 at 0.2576 0.7318 0.7203; neighbours 2 Co at 1.74–1.79 Å, 1 Mg at 2.06 Å
O ×4 at 0.9678 0.8867 0.5711; neighbours 3 Co at 1.78–1.89 Å
Volume 113.4 Å³ per formula unit, formation energy -1.116 eV/atom

---

### NaLiNb4O12
Space group Pm (No. 6), 18 atoms in the conventional cell
Cell: a = 5.359 Å, b = 7.937 Å, c = 5.359 Å, β = 92.42 °
Na ×1 at 0.0343 0.0000 0.0374; neighbours 10 O at 2.29–2.84 Å
Li ×1 at 0.4634 0.5000 0.4904; neighbours 4 O at 2.03–2.28 Å
Nb ×2 at 0.9761 0.7326 0.5170; neighbours 6 O at 1.82–2.20 Å
Nb ×2 at 0.4885 0.2592 0.0233; neighbours 6 O at 1.79–2.23 Å
O ×2 at 0.2066 0.7875 0.7855; neighbours 2 Nb at 1.91–1.97 Å, 1 Na at 2.37 Å
O ×2 at 0.8061 0.7830 0.1948; neighbours 2 Nb at 1.93–1.96 Å, 1 Na at 2.29 Å
O ×2 at 0.6920 0.6848 0.6791; neighbours 2 Nb at 1.82–2.23 Å, 1 Li at 2.14 Å
O ×2 at 0.2976 0.7773 0.2845; neighbours 2 Nb at 1.79–2.20 Å, 1 Na at 2.59 Å
O ×1 at 0.9548 0.0000 0.5280; neighbours 2 Nb at 2.13 Å, 2 Na at 2.68–2.75 Å
O ×1 at 0.0839 0.5000 0.4805; neighbours 2 Nb at 1.95 Å, 1 Li at 2.03 Å
O ×1 at 0.5516 0.0000 0.9391; neighbours 2 Nb at 2.14 Å, 2 Na at 2.62–2.84 Å
O ×1 at 0.4894 0.5000 0.0676; neighbours 2 Nb at 1.93 Å, 1 Li at 2.28 Å
Volume 227.7 Å³ per formula unit, formation energy -2.442 eV/atom

---

### CH11F3O8S
Space group P-1 (No. 2), 48 atoms in the conventional cell
Cell: a = 7.415 Å, b = 8.343 Å, c = 9.740 Å, α = 65.50 °, β = 78.60 °, γ = 65.58 °
H ×2 at 0.3680 0.9468 0.7354; neighbours 1 O at 1.05 Å
H ×2 at 0.3812 0.7240 0.9239; neighbours 1 O at 0.99 Å
H ×2 at 0.2301 0.7674 0.8061; neighbours 1 O at 0.97 Å
H ×2 at 0.4929 0.5251 0.1532; neighbours 1 O at 0.96 Å
H ×2 at 0.4080 0.7250 0.1624; neighbours 1 O at 0.97 Å
H ×2 at 0.5187 0.6205 0.5838; neighbours 1 H at 0.74 Å
H ×2 at 0.3085 0.1374 0.5769; neighbours 1 O at 0.99 Å
H ×2 at 0.4811 0.1078 0.6816; neighbours 1 O at 1.01 Å
H ×2 at 0.6093 0.5657 0.5499; neighbours 1 H at 0.74 Å
H ×2 at 0.7163 0.2158 0.6140; neighbours 1 O at 0.97 Å
H ×2 at 0.7745 0.0203 0.7396; neighbours 1 O at 0.97 Å
C ×2 at 0.0253 0.5075 0.2173; neighbours 3 F at 1.32 Å, 1 S at 1.83 Å
S ×2 at 0.0274 0.2757 0.3527; neighbours 3 O at 1.44–1.45 Å, 1 C at 1.83 Å
O ×2 at 0.2214 0.1823 0.4174; neighbours 1 S at 1.45 Å
O ×2 at 0.0052 0.1885 0.2584; neighbours 1 S at 1.45 Å
O ×2 at 0.8620 0.3205 0.4539; neighbours 1 S at 1.44 Å
O ×2 at 0.3623 0.7591 0.8158; neighbours 2 H at 0.97–0.99 Å
O ×2 at 0.4535 0.6588 0.0931; neighbours 2 H at 0.96 Å
O ×2 at 0.9551 0.9605 0.9890; neighbours 1 O at 1.21 Å
O ×2 at 0.3561 0.0880 0.6801; neighbours 3 H at 0.99–1.05 Å
O ×2 at 0.6637 0.1417 0.7068; neighbours 2 H at 0.97 Å
F ×2 at 0.8507 0.6100 0.1539; neighbours 1 C at 1.32 Å
F ×2 at 0.0595 0.5991 0.2869; neighbours 1 C at 1.33 Å
F ×2 at 0.1644 0.4856 0.1102; neighbours 1 C at 1.33 Å
Volume 249.5 Å³ per formula unit, formation energy -1.109 eV/atom